Li3N with nitrides of the alkaline earth metals (computed, from a machine-learned potential, ±10 kJ/mol)

element: Be, Mg, Ca, Sr
reaction: Be3N2 + Li3N -> 3 LiBeN, Mg3N2 + Li3N -> 3 LiMgN, Ca3N2 + Li3N -> 3 LiCaN, Sr3N2 + Li3N -> 3 LiSrN
reaction energy per formula unit formed (kJ/mol): -32, -22, -15, -14

B2O3 with oxides of the alkali metals (±0.3 eV)

element	reaction	reaction energy per formula unit formed (eV)
Li	3 Li2O + 7 B2O3 -> 2 Li3B7O12	-3.65
Na	3 Na2O + 7 B2O3 -> 2 Na3B7O12	-5.46
Rb	3 Rb2O + 7 B2O3 -> 2 Rb3B7O12	-7.04

SnO2 with oxides of the alkali metals (±0.2 eV)

element  reaction                 reaction energy per formula unit formed (eV)
Li       4 Li2O + SnO2 ⟶ Li8SnO6  -1.03
Na       4 Na2O + SnO2 ⟶ Na8SnO6  -1.50
Rb       4 Rb2O + SnO2 ⟶ Rb8SnO6  -2.38